Lowest-energy products of mixtures of solids, 0 K (computed)

RuF3 + Tb -> Ru + TbF3   −11.01 ± 0.1 eV
Ac2O3 + Cr: no products of lower energy found
3 EuCl3 + La -> 3 EuCl2 + LaCl3   −7.95 ± 0.3 eV
ZrI4 + TiI4: no products of lower energy found